# CsRb2XF6 (Fm-3m), X = Co, Rh and Ir (calculated, machine-learned potential, ±0.03 eV/atom)

- CsRb2CoF6: a 9.087 Å, volume per formula unit 187.6 Å³, X–F distance 1.83 Å, energy of formation −2.646 eV/atom
- CsRb2RhF6: a 9.327 Å, volume per formula unit 202.9 Å³, X–F distance 1.96 Å, energy of formation −2.490 eV/atom
- CsRb2IrF6: a 9.412 Å, volume per formula unit 208.4 Å³, X–F distance 2.00 Å, energy of formation −2.387 eV/atom


# Rb2AuJF6 (Fm-3m), J = As, Sb and Bi (±3 kJ/mol per atom)

| compound | a (Å) | J–F distance (Å) | energy of formation (kJ/mol) |
| --- | --- | --- | --- |
| Rb2AuAsF6 | 8.908 | 2.02 | -1954 |
| Rb2AuSbF6 | 9.181 | 2.16 | -2026 |
| Rb2AuBiF6 | 9.294 | 2.22 | -2014 |


# Rb2ZErCl6 (Fm-3m), Z = Li, Na, K and Cs (±0.7 kcal/mol per atom)

compound    a (Å)   volume per formula unit (Å³)  Z–Cl distance (Å)  formation energy from the elements (kcal/mol)
Rb2LiErCl6  10.203  265.6                         2.52               -564
Rb2NaErCl6  10.508  290.1                         2.67               -563
Rb2KErCl6   10.976  330.6                         2.90               -560
Rb2CsErCl6  11.543  384.5                         3.18               -546


# Rb2TErCl6 (Fm-3m), T = Cu, Ag and Au (±0.03 eV per atom)

| compound | a (Å) | volume per formula unit (Å³) | T–Cl distance (Å) | formation energy (eV per formula unit) |
| --- | --- | --- | --- | --- |
| Rb2CuErCl6 | 10.223 | 267.1 | 2.53 | -21.37 |
| Rb2AgErCl6 | 10.524 | 291.4 | 2.68 | -21.31 |
| Rb2AuErCl6 | 10.536 | 292.4 | 2.68 | -19.41 |


# CsRb2ScM6 (Fm-3m), M = F, Cl and Br (±0.7 kcal/mol per atom)

compound,a (Å),volume per formula unit (Å³),M–Sc distance (Å),energy of formation (kcal/mol)
CsRb2ScF6,9.485,213.3,2.00,-803
CsRb2ScCl6,11.266,357.5,2.47,-535
CsRb2ScBr6,11.832,414.1,2.62,-448


# Rb2RTmCl6 (Fm-3m), R = Li, K and Cs (±0.03 eV/atom)

| compound | a (Å) | volume per formula unit (Å³) | formation energy from the elements (eV/atom) |
| --- | --- | --- | --- |
| Rb2LiTmCl6 | 10.182 | 263.9 | -2.441 |
| Rb2KTmCl6 | 10.951 | 328.3 | -2.422 |
| Rb2CsTmCl6 | 11.520 | 382.3 | -2.364 |